# Lowest-energy products of mixtures of solids, 0 K (calculated, from a machine-learned potential)

PuO2 + Re: no products of lower energy found
SmBr3 + NbBr5: no products of lower energy found
2 XeF6 + 2 GeF2 -> GeF4 + XeF2 + XeGeF10   −260 ± 3 kcal/mol
PF5 + Ir: no products of lower energy found
2 MoF6 + 3 Ti -> Mo + MoF3 + 3 TiF3   −438 ± 8 kcal/mol
Ac2O3 + Na: no products of lower energy found


PmBr3 + Be: no products of lower energy found

3 CoI2 + 2 Ti -> 3 Co + 2 TiI3
Formation energies (kJ/mol): CoI2 −87.2; Ti 0.0; Co 0.0; TiI3 −360.6.
ΔE = 3×(0.0) + 2×(−360.6) − 3×(−87.2) − 2×(0.0) ≈ −460 ± 20 kJ/mol

SrS + Co: no products of lower energy found

ZnF2 + Mg -> Zn + MgF2
Formation energies (kJ/mol): ZnF2 −772.5; Mg 0.0; Zn 0.0; MgF2 −1127.3.
ΔE = 1×(0.0) + 1×(−1127.3) − 1×(−772.5) − 1×(0.0) ≈ −355 ± 8 kJ/mol

Hg2Br2 + ThBr4: no products of lower energy found

Ho2Se3 + GeSe2: no products of lower energy found

BeF2 + SrF2 -> SrBeF4
Formation energies (kJ/mol): BeF2 −1035; SrF2 −1232; SrBeF4 −2294.
ΔE = 1×(−2294) − 1×(−1035) − 1×(−1232) = −27 ± 4 kJ/mol

Ge3N4 + 4 Gd -> 3 Ge + 4 GdN
Formation energies (kJ/mol): Ge3N4 −114.0; Gd 0.0; Ge 0.0; GdN −337.3.
ΔE = 3×(0.0) + 4×(−337.3) − 1×(−114.0) − 4×(0.0) ≈ −1235 ± 90 kJ/mol


CeF3 + V: no products of lower energy found

3 NbI5 + 5 Pr -> 3 Nb + 5 PrI3
Formation energies (kJ/mol): NbI5 -276.9; Pr 0.0; Nb 0.0; PrI3 -595.1.
ΔE = 3×(0.0) + 5×(-595.1) − 3×(-276.9) − 5×(0.0) ≈ -2145 ± 40 kJ/mol


ScI3 + BaI2: no products of lower energy found
H2O + RuO2: no products of lower energy found
P2S5 + Lu2S3 = 2 LuPS4   -113 ± 30 kJ/mol
EuF2 + LaF3: no products of lower energy found
3 EuF3 + Ti = 3 EuF2 + TiF3   -176 ± 20 kJ/mol
HgCl2 + BCl3: no products of lower energy found